Cs2ZPrCl6 (Fm-3m), Z = Li, Na and K (calculated, from a machine-learned potential, ±3 kJ/mol per atom)

compound,a (Å),volume per formula unit (Å³),energy of formation (kJ/mol)
Cs2LiPrCl6,10.508,290.1,-2378
Cs2NaPrCl6,10.799,314.8,-2379
Cs2KPrCl6,11.249,355.9,-2372